Relaxed crystal structures (calculated, ±0.05 eV/atom)

LaCr2Al20
Space group Fd-3m (No. 227), 184 atoms in the conventional cell, origin choice 2
Cell: a = 14.449 Å
La ×8 at 0.8750 0.3750 0.3750; neighbours 16 Al at 3.13–3.22 Å
Al ×48 at 0.8750 0.3750 0.7379; neighbours 2 Cr at 2.56 Å, 10 Al at 2.70–2.81 Å
Al ×96 at 0.6729 0.8081 0.8081; neighbours 8 Al at 2.70–2.88 Å, 1 Cr at 2.77 Å, 1 La at 3.22 Å
Al ×16 at 0.0000 0.7500 0.7500; neighbours 2 La at 3.13 Å
Cr ×16 at 0.5000 0.7500 0.7500; neighbours 12 Al at 2.56–2.77 Å
Volume 377.1 Å³ per formula unit, formation energy -0.162 eV/atom
Same arrangement of atoms: EuV2Al20, CeCo2Al20, LaTi2Al20, PrV2Al20

Er4IrIn
Space group F-43m (No. 216), 96 atoms in the conventional cell
Cell: a = 13.423 Å
Er ×24 at 0.0593 0.2500 0.2500; neighbours 2 In at 3.18 Å, 10 Er at 3.39–3.62 Å, 2 Ir at 3.39 Å
Er ×16 at 0.8497 0.6503 0.6503; neighbours 3 Ir at 2.81 Å, 3 In at 3.38 Å, 9 Er at 3.39–3.79 Å
Er ×24 at 0.0000 0.1921 0.5000; neighbours 2 Ir at 2.76 Å, 2 In at 3.41 Å, 10 Er at 3.54–3.65 Å
In ×16 at 0.0831 0.5831 0.5831; neighbours 3 In at 3.15 Å, 9 Er at 3.18–3.41 Å
Ir ×16 at 0.8590 0.8590 0.6410; neighbours 9 Er at 2.76–3.39 Å
Volume 151.1 Å³ per formula unit, formation energy -0.617 eV/atom
Same arrangement of atoms: MgHo4Rh, MgPr4Ir, MgGd4Rh, MgSm4Pd

MgZn3Cu2H14S2O18
Space group P1 (No. 1), 40 atoms in the conventional cell
Cell: a = 5.525 Å, b = 6.593 Å, c = 11.846 Å, α = 75.38 °, β = 79.16 °, γ = 77.60 °
Mg ×1 at 0.5175 0.1899 0.6971; neighbours 5 O at 1.98–2.16 Å
Zn ×1 at 0.0141 0.0083 0.0236; neighbours 5 O at 2.00–2.10 Å
Zn ×1 at 0.4218 0.1205 0.4221; neighbours 4 O at 1.89–2.05 Å
Zn ×1 at 0.4034 0.6187 0.4479; neighbours 4 O at 1.90–2.05 Å
Cu ×1 at 0.9177 0.9671 0.5287; neighbours 3 O at 1.92–2.43 Å
Cu ×1 at 0.9174 0.4738 0.5324; neighbours 2 O at 1.87 Å
H ×1 at 0.3360 0.6401 0.0632; neighbours 1 O at 0.99 Å
H ×1 at 0.7992 0.4039 0.9628; neighbours 1 O at 0.99 Å
H ×1 at 0.4370 0.7969 0.9448; neighbours 1 O at 0.98 Å
H ×1 at 0.6126 0.2947 0.0633; neighbours 1 O at 0.98 Å
H ×1 at 0.2393 0.4048 0.8659; neighbours 1 O at 0.97 Å
H ×1 at 0.8195 0.6815 0.1422; neighbours 1 O at 0.99 Å
H ×1 at 0.4857 0.2686 0.9083; neighbours 1 O at 0.98 Å
H ×1 at 0.6025 0.8461 0.0888; neighbours 1 O at 0.98 Å
H ×1 at 0.9396 0.7803 0.3853; neighbours 1 O at 0.97 Å
H ×1 at 0.0165 0.1450 0.6477; neighbours 1 O at 0.97 Å
H ×1 at 0.5915 0.8778 0.2845; neighbours 1 O at 0.97 Å
H ×1 at 0.3575 0.9108 0.6316; neighbours 1 O at 0.96 Å
H ×1 at 0.6525 0.4014 0.3046; neighbours 1 O at 0.97 Å
H ×1 at 0.2896 0.5753 0.6600; neighbours 1 O at 0.97 Å
S ×1 at 0.9188 0.8094 0.8264; neighbours 4 O at 1.46–1.49 Å
S ×1 at 0.1250 0.2792 0.1989; neighbours 4 O at 1.47–1.48 Å
O ×1 at 0.0559 0.7660 0.7149; neighbours 1 S at 1.46 Å, 1 Cu at 2.43 Å
O ×1 at 0.1283 0.2024 0.3267; neighbours 1 S at 1.47 Å, 1 Zn at 2.05 Å
O ×1 at 0.6507 0.8955 0.8147; neighbours 1 S at 1.49 Å, 1 Mg at 2.16 Å
O ×1 at 0.3376 0.3895 0.1444; neighbours 1 S at 1.47 Å
O ×1 at 0.9420 0.6143 0.9195; neighbours 1 S at 1.47 Å
O ×1 at 0.8876 0.4226 0.1781; neighbours 1 S at 1.47 Å
O ×1 at 0.0249 0.9745 0.8574; neighbours 1 S at 1.49 Å, 1 Zn at 2.02 Å
O ×1 at 0.1486 0.0923 0.1468; neighbours 1 S at 1.48 Å, 1 Zn at 2.00 Å
O ×1 at 0.5720 0.8594 0.3691; neighbours 1 H at 0.97 Å, 2 Zn at 1.94 Å
O ×1 at 0.3933 0.0512 0.5948; neighbours 1 H at 0.96 Å, 1 Zn at 1.96 Å, 1 Mg at 1.98 Å
O ×1 at 0.5463 0.3797 0.3798; neighbours 1 H at 0.97 Å, 2 Zn at 1.89 Å
O ×1 at 0.4100 0.4885 0.6135; neighbours 1 H at 0.97 Å, 1 Zn at 1.94 Å, 1 Mg at 1.99 Å
O ×1 at 0.0258 0.7306 0.4540; neighbours 1 H at 0.97 Å, 2 Cu at 1.88–1.92 Å, 1 Zn at 2.05 Å
O ×1 at 0.8667 0.1983 0.6103; neighbours 1 H at 0.97 Å, 2 Cu at 1.87–1.95 Å, 1 Mg at 2.01 Å
O ×1 at 0.7295 0.2714 0.9921; neighbours 2 H at 0.98 Å, 1 Zn at 2.08 Å
O ×1 at 0.3513 0.7891 0.0255; neighbours 2 H at 0.98 Å, 1 Zn at 2.10 Å
O ×1 at 0.3572 0.2736 0.8606; neighbours 2 H at 0.97 Å, 1 Mg at 2.13 Å
O ×1 at 0.7526 0.8364 0.1239; neighbours 2 H at 0.98 Å, 1 Zn at 2.04 Å
Volume 403.7 Å³ per formula unit, formation energy -1.370 eV/atom

Mn3Al9Si
Space group P6_3/mmc (No. 194), 26 atoms in the conventional cell
Cell: a = 7.454 Å, c = 7.685 Å
Mn ×6 at 0.8798 0.1202 0.7500; neighbours 8 Al at 2.39–2.66 Å, 2 Si at 2.47 Å, 2 Mn at 2.69 Å
Al ×12 at 0.1999 0.3998 0.9358; neighbours 3 Mn at 2.62–2.66 Å, 1 Si at 2.63 Å, 9 Al at 2.76–2.98 Å
Al ×6 at 0.9154 0.4577 0.7500; neighbours 2 Mn at 2.39 Å, 10 Al at 2.76–2.93 Å
Si ×2 at 0.0000 0.0000 0.5000; neighbours 6 Mn at 2.47 Å, 6 Al at 2.63 Å
Volume 184.9 Å³ per formula unit, formation energy -0.242 eV/atom
Same arrangement of atoms: Cr3Al9Si